## Crystal structure (calculated, machine-learned potential, ±0.03 eV per atom)

K3CuN5O15
Space group P2_1/c (No. 14), 96 atoms in the conventional cell
Cell: a = 8.121 Å, b = 13.914 Å, c = 11.492 Å, β = 90.45 °
K ×4 at 0.2234 0.5300 0.9470
K ×4 at 0.2372 0.0417 0.0462
K ×4 at 0.1119 0.7721 0.7143
Cu ×4 at 0.5834 0.7748 0.3198
N ×4 at 0.6373 0.2052 0.0277
N ×4 at 0.8511 0.8083 0.4490
N ×4 at 0.4613 0.3684 0.8316
N ×4 at 0.5449 0.9263 0.1968
N ×4 at 0.9578 0.9955 0.2383
O ×4 at 0.4492 0.4963 0.3678
O ×4 at 0.7141 0.8515 0.4308
O ×4 at 0.0422 0.9203 0.2346
O ×4 at 0.6599 0.8628 0.1933
O ×4 at 0.0704 0.9576 0.8529
O ×4 at 0.2967 0.8451 0.0457
O ×4 at 0.9505 0.8451 0.5165
O ×4 at 0.4314 0.5872 0.7665
O ×4 at 0.9059 0.4741 0.8333
O ×4 at 0.1234 0.2687 0.6026
O ×4 at 0.4494 0.7995 0.7085
O ×4 at 0.6827 0.6250 0.2048
O ×4 at 0.4848 0.3096 0.5519
O ×4 at 0.5211 0.4232 0.9034
O ×4 at 0.2900 0.7712 0.4206
Volume 324.6 Å³ per formula unit, formation energy -19.29 eV per formula unit